Ternary oxides from Au2O3 and oxides of the alkaline earth metals (computed, machine-learned potential, ±0.12 eV)

| element | reaction | reaction energy per formula unit formed (eV) | change in volume (%) |
| --- | --- | --- | --- |
| Ca | CaO + Au2O3 = CaAu2O4 | -1.56 | -2.9 |
| Sr | SrO + Au2O3 = SrAu2O4 | -2.06 | -2.3 |
| Ba | BaO + Au2O3 = BaAu2O4 | -2.28 | -1.3 |


Ternary oxides from B2O3 and oxides of the alkaline earth metals (±3 kcal/mol)

| element | reaction | reaction energy per formula unit formed (kcal/mol) | change in volume (%) |
| --- | --- | --- | --- |
| Mg | 2 MgO + B2O3 ⟶ Mg2B2O5 | -23 | 15.1 |
| Ca | 2 CaO + B2O3 ⟶ Ca2B2O5 | -47 | 17.2 |
| Sr | 2 SrO + B2O3 ⟶ Sr2B2O5 | -60 | 16.0 |
| Ba | 2 BaO + B2O3 ⟶ Ba2B2O5 | -68 | 16.6 |


Ternary oxides from B2O3 and oxides of the 3d metals (±18 kJ/mol)

element,reaction,reaction energy per formula unit formed (kJ/mol)
Mn,3 MnO + B2O3 = Mn3B2O6,-99
Co,3 CoO + B2O3 = Co3B2O6,-74
Ni,3 NiO + B2O3 = Ni3B2O6,-54
Cu,3 CuO + B2O3 = Cu3B2O6,-22
Zn,3 ZnO + B2O3 = Zn3B2O6,-35


Ternary oxides from B2O3 and oxides of the alkaline earth metals (±3 kcal/mol)

| element | reaction | energy per formula unit of product (kcal/mol) |
| --- | --- | --- |
| Ca | CaO + B2O3 = CaB2O4 | -33 |
| Sr | SrO + B2O3 = SrB2O4 | -43 |
| Ba | BaO + B2O3 = BaB2O4 | -46 |


Ternary oxides from B2O3 and oxides of the 3d metals (±11 kJ/mol)

{"element": "Mn", "reaction": "MnO + B2O3 -> MnB2O4", "energy per formula unit of product (kJ/mol)": "−56", "change in volume (%)": "−1.7"}
{"element": "Co", "reaction": "CoO + B2O3 -> CoB2O4", "energy per formula unit of product (kJ/mol)": "−39", "change in volume (%)": "−10.0"}
{"element": "Ni", "reaction": "NiO + B2O3 -> NiB2O4", "energy per formula unit of product (kJ/mol)": "−32", "change in volume (%)": "−3.4"}
{"element": "Cu", "reaction": "CuO + B2O3 -> CuB2O4", "energy per formula unit of product (kJ/mol)": "−60", "change in volume (%)": "6.3"}


Ternary fluorides from CrF3 and fluorides of the alkaline earth metals (±5 kJ/mol)

Ca: reaction CaF2 + CrF3 ⟶ CaCrF5; energy per formula unit of product 2 kJ/mol; change in volume 13.4 %. Sr: reaction SrF2 + CrF3 ⟶ SrCrF5; energy per formula unit of product -8 kJ/mol; change in volume -1.4 %. Ba: reaction BaF2 + CrF3 ⟶ BaCrF5; energy per formula unit of product -49 kJ/mol; change in volume -8.2 %.